# Relaxed crystal structure (computed, ±0.05 eV/atom)

### Ti3Ni12Al
Space group P-6m2 (No. 187), 16 atoms in the conventional cell
Cell: a = 5.073 Å, c = 8.236 Å
Ti ×1 at 0.3333 0.6667 0.0000; neighbours 12 Ni at 2.54 Å, 6 Ti at 3.57 Å
Ti ×2 at 0.0000 0.0000 0.7516; neighbours 12 Ni at 2.54–2.56 Å, 3 Ti at 3.57 Å
Al ×1 at 0.6667 0.3333 0.5000; neighbours 12 Ni at 2.52–2.54 Å
Ni ×3 at 0.1718 0.8282 0.5000; neighbours 8 Ni at 2.46–2.61 Å, 2 Al at 2.54 Å, 2 Ti at 2.56 Å
Ni ×3 at 0.8273 0.1727 0.0000; neighbours 8 Ni at 2.44–2.63 Å, 4 Ti at 2.54 Å
Ni ×6 at 0.9993 0.4997 0.7490; neighbours 8 Ni at 2.51–2.54 Å, 1 Al at 2.52 Å, 3 Ti at 2.54 Å
Volume 183.6 Å³ per formula unit, formation energy -0.454 eV/atom

---

# Relaxed crystal structures (±1.2 kcal/mol per atom)

### C2H4NO2
Space group C2/m (No. 12), 36 atoms in the conventional cell
Cell: a = 8.182 Å, b = 10.486 Å, c = 4.072 Å, β = 110.03 °
H ×8 at 0.0971 0.7728 0.6633; neighbours 1 N at 1.03 Å
H ×8 at 0.0549 0.6609 0.3572; neighbours 1 N at 1.03 Å
C ×4 at 0.2767 0.5000 0.1348; neighbours 2 O at 1.25 Å, 1 C at 1.47 Å
C ×4 at 0.4343 0.5000 0.0364; neighbours 2 C at 1.21–1.47 Å
N ×4 at 0.0000 0.7167 0.5000; neighbours 4 H at 1.03 Å
O ×8 at 0.2183 0.3927 0.1724; neighbours 1 C at 1.25 Å
Volume 82.1 Å³ per formula unit, formation energy -120 kcal/mol

---

### CrH9C3N6
Space group P-1 (No. 2), 38 atoms in the conventional cell
Cell: a = 5.824 Å, b = 7.551 Å, c = 9.488 Å, α = 87.29 °, β = 79.16 °, γ = 77.47 °
Cr ×1 at 0.0000 0.0000 0.0000; neighbours 2 H at 1.79 Å, 2 C at 1.96 Å, 4 N at 2.18–2.24 Å
Cr ×1 at 0.5000 0.0000 0.0000; neighbours 2 H at 1.77 Å, 2 N at 1.86 Å, 2 C at 2.04 Å
H ×2 at 0.6834 0.3941 0.4672
H ×2 at 0.2068 0.0533 0.1014; neighbours 2 Cr at 1.77–1.79 Å
H ×2 at 0.9269 0.5242 0.6701; neighbours 1 C at 1.09 Å
H ×2 at 0.6927 0.3235 0.4127
H ×2 at 0.5974 0.1613 0.6919; neighbours 1 N at 1.01 Å
H ×2 at 0.5423 0.6129 0.2948; neighbours 1 N at 1.01 Å
H ×2 at 0.6676 0.6073 0.8009; neighbours 1 C at 1.09 Å
H ×2 at 0.6575 0.6302 0.0567; neighbours 1 C at 1.09 Å
H ×2 at 0.0565 0.3436 0.1825; neighbours 1 C at 1.09 Å
C ×2 at 0.5587 0.7589 0.1068; neighbours 1 H at 1.09 Å, 1 N at 1.31 Å, 1 Cr at 2.04 Å
C ×2 at 0.0490 0.7574 0.0882; neighbours 1 N at 1.18 Å, 1 Cr at 1.96 Å
C ×2 at 0.8602 0.5533 0.7836; neighbours 3 H at 1.09 Å, 1 N at 1.42 Å
N ×2 at 0.2376 0.0797 0.4693; neighbours 1 N at 1.10 Å
N ×2 at 0.9114 0.3910 0.8641; neighbours 2 C at 1.18–1.42 Å
N ×2 at 0.8254 0.7887 0.4766; neighbours 1 N at 1.10 Å
N ×2 at 0.6467 0.0878 0.1323; neighbours 1 N at 1.16 Å, 2 Cr at 1.86–2.18 Å
N ×2 at 0.2272 0.8750 0.7975; neighbours 1 N at 1.16 Å, 1 Cr at 2.24 Å
N ×2 at 0.5016 0.2662 0.7545; neighbours 2 H at 1.01 Å, 1 C at 1.31 Å
Volume 200.0 Å³ per formula unit, formation energy 64 kcal/mol

---

### KMg14Cu
Space group P-6m2 (No. 187), 16 atoms in the conventional cell
Cell: a = 6.440 Å, c = 10.407 Å
K ×1 at 0.0000 0.0000 0.5000; neighbours 12 Mg at 3.22–3.39 Å
Mg ×3 at 0.9893 0.4947 0.0000; neighbours 10 Mg at 3.03–3.32 Å, 2 Cu at 3.22 Å
Mg ×3 at 0.0100 0.5050 0.5000; neighbours 10 Mg at 3.12–3.39 Å, 2 K at 3.22 Å
Mg ×6 at 0.1647 0.8353 0.2266; neighbours 1 Cu at 2.99 Å, 10 Mg at 3.03–3.39 Å, 1 K at 3.39 Å
Mg ×2 at 0.6667 0.3333 0.2588; neighbours 12 Mg at 3.16–3.24 Å
Cu ×1 at 0.0000 0.0000 0.0000; neighbours 12 Mg at 2.99–3.22 Å
Volume 373.8 Å³ per formula unit, formation energy 47 kcal/mol